Relaxed crystal structures (calculated, ±1.5 kcal/mol per atom)

### KTaF6
Space group P4_2/mcm (No. 132), 16 atoms in the conventional cell
Cell: a = 5.223 Å, c = 9.616 Å
K ×2 at 0.0000 0.0000 0.7500; neighbours 8 F at 2.58–3.00 Å
Ta ×2 at 0.5000 0.5000 0.0000; neighbours 6 F at 1.90 Å
F ×4 at 0.2419 0.2419 0.0000; neighbours 1 Ta at 1.91 Å, 2 K at 3.00 Å
F ×8 at 0.3174 0.6826 0.8616; neighbours 1 Ta at 1.90 Å, 1 K at 2.58 Å
Volume 131.2 Å³ per formula unit, formation energy -629 kcal/mol

---

### NpCoGa5
Space group P4/mmm (No. 123), 7 atoms in the conventional cell
Cell: a = 4.199 Å, c = 6.758 Å
Np ×1 at 0.5000 0.5000 0.0000; neighbours 12 Ga at 2.96 Å, 2 Co at 3.38 Å, 4 Np at 4.20 Å
Ga ×4 at 0.5000 0.0000 0.3090; neighbours 2 Co at 2.46 Å, 7 Ga at 2.58–2.97 Å, 2 Np at 2.96 Å
Ga ×1 at 0.0000 0.0000 0.0000; neighbours 8 Ga at 2.96 Å, 4 Np at 2.97 Å
Co ×1 at 0.5000 0.5000 0.5000; neighbours 8 Ga at 2.46 Å, 2 Np at 3.38 Å
Volume 119.2 Å³ per formula unit, formation energy -73 kcal/mol
Same arrangement of atoms: UIrGa5, ErRhIn5, LaRhIn5, YbIrIn5

---

### Sm2Ni2In
Space group Cmmm (No. 65), 10 atoms in the conventional cell
Cell: a = 3.958 Å, b = 14.163 Å, c = 3.725 Å
Sm ×4 at 0.0000 0.1367 0.0000; neighbours 6 Ni at 2.85–3.00 Å, 4 In at 3.34 Å, 7 Sm at 3.72–3.96 Å
In ×2 at 0.0000 0.5000 0.5000; neighbours 2 Ni at 2.79 Å, 8 Sm at 3.34 Å
Ni ×4 at 0.0000 0.3028 0.5000; neighbours 2 Ni at 2.48 Å, 1 In at 2.79 Å, 6 Sm at 2.85–3.00 Å
Volume 104.4 Å³ per formula unit, formation energy -61 kcal/mol

---

### Sb3O4F
Space group Cc (No. 9), 32 atoms in the conventional cell
Cell: a = 20.527 Å, b = 4.854 Å, c = 5.596 Å, β = 102.99 °
Sb ×4 at 0.6411 0.7464 0.9913; neighbours 3 O at 1.95 Å
Sb ×4 at 0.9903 0.6953 0.8128; neighbours 3 O at 2.00–2.05 Å
Sb ×4 at 0.8376 0.2044 0.5242; neighbours 3 O at 1.96–2.31 Å, 1 F at 2.03 Å
O ×4 at 0.5499 0.8772 0.9674; neighbours 2 Sb at 1.95–2.04 Å
O ×4 at 0.6230 0.5889 0.6597; neighbours 2 Sb at 1.96 Å
O ×4 at 0.8833 0.9497 0.7785; neighbours 2 Sb at 1.96–1.98 Å
O ×4 at 0.9383 0.4348 0.5647; neighbours 3 Sb at 2.00–2.31 Å
F ×4 at 0.7729 0.1088 0.9074; neighbours 1 Sb at 2.03 Å
Volume 135.8 Å³ per formula unit, formation energy -296 kcal/mol

---

### CsSnO3
Space group Pm-3m (No. 221), 5 atoms in the conventional cell
Cell: a = 4.193 Å
Cs ×1 at 0.5000 0.5000 0.5000; neighbours 12 O at 2.96 Å
Sn ×1 at 0.0000 0.0000 0.0000; neighbours 6 O at 2.10 Å
O ×3 at 0.0000 0.0000 0.5000; neighbours 2 Sn at 2.10 Å, 4 Cs at 2.96 Å
Volume 73.7 Å³ per formula unit, formation energy -152 kcal/mol
Same arrangement of atoms: CsPbCl3, PuTiO3, SrGeO3, CsSnBr3

---

### LiSnPO4
Space group P2_1/c (No. 14), 56 atoms in the conventional cell
Cell: a = 6.084 Å, b = 12.251 Å, c = 9.529 Å, β = 100.55 °
Li ×4 at 0.5823 0.8840 0.0364; neighbours 5 O at 1.97–2.30 Å
Li ×4 at 0.9178 0.3561 0.3457; neighbours 5 O at 1.94–2.44 Å
Sn ×4 at 0.4198 0.0576 0.2865; neighbours 4 O at 2.19–2.41 Å
Sn ×4 at 0.1133 0.6389 0.9794; neighbours 3 O at 2.12–2.15 Å
P ×4 at 0.3564 0.3154 0.1965; neighbours 4 O at 1.51–1.56 Å
P ×4 at 0.1196 0.6012 0.3430; neighbours 4 O at 1.53–1.55 Å
O ×4 at 0.4020 0.2988 0.6421; neighbours 1 P at 1.54 Å, 1 Li at 2.01 Å, 1 Sn at 2.22 Å
O ×4 at 0.4220 0.8734 0.2370; neighbours 1 P at 1.55 Å, 2 Li at 2.08–2.30 Å, 1 Sn at 2.31 Å
O ×4 at 0.2101 0.3117 0.3091; neighbours 1 P at 1.51 Å, 2 Li at 1.95–1.97 Å
O ×4 at 0.3368 0.5359 0.3846; neighbours 1 P at 1.53 Å, 2 Li at 2.03–2.12 Å, 1 Sn at 2.41 Å
O ×4 at 0.2377 0.3820 0.0650; neighbours 1 P at 1.56 Å, 1 Sn at 2.12 Å
O ×4 at 0.1183 0.6607 0.2007; neighbours 1 P at 1.54 Å, 1 Sn at 2.12 Å, 1 Li at 2.44 Å
O ×4 at 0.1031 0.6862 0.4611; neighbours 1 P at 1.55 Å, 1 Li at 1.94 Å, 1 Sn at 2.15 Å
O ×4 at 0.0827 0.0230 0.1704; neighbours 1 P at 1.55 Å, 1 Li at 2.05 Å, 1 Sn at 2.19 Å
Volume 87.3 Å³ per formula unit, formation energy -366 kcal/mol

---

### Mg2PdGa
Space group Fm-3m (No. 225), 16 atoms in the conventional cell
Cell: a = 6.441 Å
Mg ×8 at 0.7500 0.7500 0.2500; neighbours 4 Pd at 2.79 Å, 4 Ga at 2.79 Å, 6 Mg at 3.22 Å
Ga ×4 at 0.0000 0.5000 0.5000; neighbours 8 Mg at 2.79 Å, 6 Pd at 3.22 Å
Pd ×4 at 0.5000 0.0000 0.0000; neighbours 8 Mg at 2.79 Å, 6 Ga at 3.22 Å
Volume 66.8 Å³ per formula unit, formation energy -38 kcal/mol
Same arrangement of atoms: Co2ZnGe, Ti2FeCo, LiZr2Tc, V2CrRu

---

### NaH5S2O9
Space group P2_1/c (No. 14), 68 atoms in the conventional cell
Cell: a = 7.367 Å, b = 13.249 Å, c = 9.286 Å, β = 105.41 °
Na ×4 at 0.2696 0.1088 0.2504; neighbours 5 O at 2.24–2.53 Å
H ×4 at 0.8478 0.4326 0.8854; neighbours 1 S at 1.37 Å
H ×4 at 0.0408 0.9077 0.3096; neighbours 1 O at 1.02 Å
H ×4 at 0.4247 0.7029 0.0079; neighbours 1 O at 1.00 Å
H ×4 at 0.6322 0.8458 0.3104; neighbours 1 O at 0.98 Å
H ×4 at 0.6970 0.7438 0.5365; neighbours 1 O at 0.99 Å
S ×4 at 0.7179 0.0173 0.4399; neighbours 1 H at 1.37 Å, 2 O at 1.51 Å
S ×4 at 0.9783 0.6855 0.6088; neighbours 3 O at 1.46–1.60 Å
O ×4 at 0.8222 0.0135 0.6047; neighbours 1 S at 1.52 Å, 1 Na at 2.32 Å
O ×4 at 0.5857 0.7793 0.2723; neighbours 1 H at 0.98 Å, 1 O at 1.42 Å, 1 Na at 2.53 Å
O ×4 at 0.5610 0.0937 0.4125; neighbours 1 S at 1.51 Å, 1 Na at 2.28 Å
O ×4 at 0.5007 0.9963 0.0648; neighbours 1 O at 1.21 Å
O ×4 at 0.9341 0.6379 0.7525; neighbours 1 H at 1.02 Å, 1 S at 1.59 Å
O ×4 at 0.9088 0.6147 0.4863; neighbours 1 S at 1.46 Å, 1 Na at 2.24 Å
O ×4 at 0.8222 0.7726 0.5848; neighbours 1 H at 0.99 Å, 1 S at 1.60 Å, 1 Na at 2.41 Å
O ×4 at 0.4429 0.7660 0.9540; neighbours 1 H at 1.00 Å, 1 O at 1.44 Å
O ×4 at 0.5922 0.2279 0.6956; neighbours 2 O at 1.42 Å
Volume 218.4 Å³ per formula unit, formation energy -337 kcal/mol

Relaxed crystal structures (±5 kJ/mol per atom)

### BaLaMnTaO6
Space group F-43m (No. 216), 40 atoms in the conventional cell
Cell: a = 8.128 Å
Ba ×4 at 0.5000 0.5000 0.5000; neighbours 12 O at 2.87 Å
La ×4 at 0.0000 0.5000 0.5000; neighbours 12 O at 2.87 Å
Ta ×4 at 0.2500 0.7500 0.7500; neighbours 6 O at 1.97 Å
Mn ×4 at 0.7500 0.7500 0.7500; neighbours 6 O at 2.10 Å
O ×24 at 0.7500 0.5082 0.2500; neighbours 1 Ta at 1.97 Å, 1 Mn at 2.10 Å, 2 La at 2.87 Å, 2 Ba at 2.87 Å
Volume 134.3 Å³ per formula unit, formation energy -3032 kJ/mol
Same arrangement of atoms: BaNiNdBiO6, SrCaLaBiO6, KLaTbGeO6, CaPrFeHfO6

### ZnCr2Se4
Space group Fd-3m (No. 227), 56 atoms in the conventional cell, origin choice 2
Cell: a = 10.471 Å
Zn ×8 at 0.8750 0.3750 0.3750; neighbours 4 Se at 2.44 Å
Cr ×16 at 0.5000 0.0000 0.0000; neighbours 6 Se at 2.52 Å
Se ×32 at 0.0096 0.2404 0.5096; neighbours 1 Zn at 2.44 Å, 3 Cr at 2.52 Å
Volume 143.5 Å³ per formula unit, formation energy -544 kJ/mol
Same arrangement of atoms: MgSc2O4, CdLu2Se4, MgSm2Se4, MgGd2S4

### Cs2UCl4O2
Space group C2/m (No. 12), 18 atoms in the conventional cell
Cell: a = 11.761 Å, b = 7.629 Å, c = 5.759 Å, β = 100.60 °
Cs ×4 at 0.8349 0.5000 0.6794; neighbours 3 O at 3.24–3.87 Å, 8 Cl at 3.50–3.61 Å
U ×2 at 0.5000 0.5000 0.0000; neighbours 2 O at 1.78 Å, 4 Cl at 2.67 Å
Cl ×8 at 0.1014 0.2538 0.7933; neighbours 1 U at 2.67 Å, 4 Cs at 3.50–3.61 Å
O ×4 at 0.3800 0.5000 0.7614; neighbours 1 U at 1.78 Å, 3 Cs at 3.24–3.87 Å
Volume 254.0 Å³ per formula unit, formation energy -2223 kJ/mol

### In5S8
Space group Cm (No. 8), 26 atoms in the conventional cell
Cell: a = 12.885 Å, b = 7.560 Å, c = 7.441 Å, β = 124.46 °
In ×4 at 0.1177 0.2384 0.1193; neighbours 6 S at 2.56–2.65 Å
In ×2 at 0.3851 0.5000 0.1155; neighbours 6 S at 2.56–2.66 Å
In ×2 at 0.3816 0.5000 0.6468; neighbours 6 S at 2.56–2.64 Å
In ×2 at 0.9971 0.5000 0.5010; neighbours 4 S at 2.47 Å
S ×4 at 0.8661 0.2298 0.3649; neighbours 4 In at 2.47–2.65 Å
S ×2 at 0.1341 0.5000 0.3675; neighbours 4 In at 2.47–2.64 Å
S ×2 at 0.1357 0.5000 0.9029; neighbours 4 In at 2.47–2.66 Å
S ×4 at 0.8772 0.7513 0.8754; neighbours 3 In at 2.56 Å
S ×2 at 0.6250 0.5000 0.8771; neighbours 3 In at 2.59 Å
S ×2 at 0.6259 0.5000 0.3713; neighbours 3 In at 2.56 Å
Volume 298.8 Å³ per formula unit, formation energy -752 kJ/mol

### CrMn2Si
Space group Fm-3m (No. 225), 16 atoms in the conventional cell
Cell: a = 5.623 Å
Mn ×8 at 0.2500 0.7500 0.7500; neighbours 4 Cr at 2.43 Å, 4 Si at 2.43 Å, 6 Mn at 2.81 Å
Cr ×4 at 0.0000 0.5000 0.0000; neighbours 8 Mn at 2.43 Å, 6 Si at 2.81 Å
Si ×4 at 0.0000 0.0000 0.0000; neighbours 8 Mn at 2.43 Å, 6 Cr at 2.81 Å
Volume 44.4 Å³ per formula unit, formation energy -93 kJ/mol
Same arrangement of atoms: RhPtCd2, LiLu2Os, Lu2TcCu, LiPtCd2

### Li3FeSiO5
Space group Pna2_1 (No. 33), 40 atoms in the conventional cell
Cell: a = 5.379 Å, b = 15.542 Å, c = 4.867 Å
Li ×4 at 0.1626 0.0915 0.0032; neighbours 4 O at 1.91–2.02 Å
Li ×4 at 0.1642 0.5064 0.0075; neighbours 4 O at 1.94–2.04 Å
Li ×4 at 0.8185 0.3042 0.5067; neighbours 4 O at 1.88–2.04 Å
Fe ×4 at 0.1640 0.3026 0.0040; neighbours 4 O at 1.84–1.91 Å
Si ×4 at 0.1669 0.9030 0.0083; neighbours 4 O at 1.60–1.68 Å
O ×4 at 0.8163 0.5139 0.1110; neighbours 1 Si at 1.60 Å, 3 Li at 1.91–1.96 Å
O ×4 at 0.3335 0.2034 0.0997; neighbours 2 Fe at 1.84 Å, 2 Li at 1.99–2.02 Å
O ×4 at 0.3828 0.6019 0.1081; neighbours 1 Si at 1.61 Å, 3 Li at 1.88–1.96 Å
O ×4 at 0.8161 0.6860 0.1143; neighbours 1 Si at 1.68 Å, 1 Fe at 1.91 Å, 2 Li at 2.04 Å
O ×4 at 0.8201 0.1026 0.1677; neighbours 1 Si at 1.66 Å, 1 Fe at 1.87 Å, 2 Li at 2.02–2.04 Å
Volume 101.7 Å³ per formula unit, formation energy -2410 kJ/mol

LaTa3O9 polymorphs (±8 kJ/mol)

1) C2/m, 181.2 Å³ per formula unit, relative energy 34.9 kJ/mol
   La: 12 O at 2.61–2.78 Å
   Ta: 6 O at 1.88–2.11 Å
   O: 2 Ta at 1.88–2.11 Å, 0 to 3 La at 2.61–2.78 Å
2) Pnma, 156.6 Å³ per formula unit, relative energy 0.0 kJ/mol
   La: 11 O at 2.45–3.24 Å
   Ta: 6 to 7 O at 1.94–2.17 Å
   O: 2 to 3 Ta at 1.94–2.17 Å, 0 to 2 La at 2.45–3.24 Å

Na6LaTa3Si6O24 polymorphs (±7 meV/atom)

a) P1, 519.6 Å³ per formula unit, energy above the lowest 10 meV/atom; a = 9.033 Å, b = 9.055 Å, c = 21.981 Å, α = 89.8 °, β = 90.0 °, γ = 60.1 °
   Na: 6 to 8 O at 2.20–3.04 Å
   La: 6 to 9 O at 2.25–3.38 Å
   Ta: 6 O at 1.87–2.07 Å
   Si: 4 O at 1.58–1.68 Å
   O: 1 Si at 1.58–1.68 Å, 0 to 1 La at 2.25–3.38 Å, 0 to 3 Na at 2.20–3.04 Å, 0 to 1 Ta at 1.87–2.07 Å
b) P1, 522.1 Å³ per formula unit, energy above the lowest 0 meV/atom; a = 8.982 Å, b = 8.993 Å, c = 9.034 Å, α = 60.4 °, β = 60.3 °, γ = 60.8 °
   Na: 5 to 7 O at 2.26–2.99 Å
   La: 6 O at 2.29–2.53 Å
   Ta: 6 O at 1.89–2.07 Å
   Si: 4 O at 1.59–1.68 Å
   O: 1 Si at 1.59–1.68 Å, 0 to 1 Ta at 1.89–2.07 Å, 0 to 3 Na at 2.26–2.99 Å, 0 to 1 La at 2.29–2.53 Å

Relaxed crystal structures (±1.2 kcal/mol per atom)

### La3TaO7
Space group Cmmm (No. 65), 22 atoms in the conventional cell
Cell: a = 7.661 Å, b = 11.069 Å, c = 3.945 Å
La ×2 at 0.0000 0.5000 0.0000
La ×4 at 0.2500 0.2500 0.5000
Ta ×2 at 0.0000 0.0000 0.0000
O ×2 at 0.0000 0.0000 0.5000
O ×8 at 0.8090 0.8769 0.0000
O ×4 at 0.0000 0.3698 0.5000
Volume 167.3 Å³ per formula unit, formation energy -923 kcal/mol

### Ca2Pt3Si5
Space group Ibam (No. 72), 40 atoms in the conventional cell
Cell: a = 10.045 Å, b = 11.438 Å, c = 5.910 Å
Ca ×8 at 0.7337 0.1287 0.0000
Si ×8 at 0.1512 0.8887 0.5000
Si ×8 at 0.0000 0.2296 0.2500
Si ×4 at 0.0000 0.5000 0.2500
Pt ×4 at 0.0000 0.0000 0.7500
Pt ×8 at 0.8851 0.3635 0.0000
Volume 169.8 Å³ per formula unit, formation energy -177 kcal/mol

### AlMoO3
Space group Cmc2_1 (No. 36), 60 atoms in the conventional cell
Cell: a = 8.692 Å, b = 5.870 Å, c = 11.948 Å
Al ×8 at 0.6688 0.4620 0.7354
Al ×4 at 0.5000 0.9608 0.2538
Mo ×8 at 0.8283 0.5939 0.4972
Mo ×4 at 0.5000 0.3174 0.0012
O ×8 at 0.6415 0.5798 0.9737
O ×4 at 0.5000 0.0287 0.0910
O ×8 at 0.2021 0.3188 0.1670
O ×4 at 0.5000 0.5708 0.6631
O ×8 at 0.1630 0.4085 0.8244
O ×4 at 0.5000 0.6776 0.3206
Volume 50.8 Å³ per formula unit, formation energy -268 kcal/mol

Relaxed crystal structure (±0.7 kcal/mol per atom)

Na6La5Ta3P12O48
Space group P1 (No. 1), 222 atoms in the conventional cell
Cell: a = 8.873 Å, b = 14.934 Å, c = 23.474 Å, α = 88.43 °, β = 88.37 °, γ = 88.81 °
Na: neighbours 5 to 9 O at 2.19–3.00 Å
La: neighbours 7 to 9 O at 2.28–3.41 Å
Ta: neighbours 6 O at 1.90–2.06 Å
P: neighbours 4 O at 1.48–1.62 Å
O: neighbours 1 P at 1.48–1.62 Å, 0 to 1 Ta at 1.90–2.06 Å, 0 to 3 Na at 2.19–3.00 Å, 0 to 2 La at 2.28–3.41 Å
Volume 1035.9 Å³ per formula unit, formation energy -4974 kcal/mol

LiSr2LaTaO6 polymorphs (±7 kJ/mol)

1) R3m, 169.3 Å³ per formula unit, relative energy 0.0 kJ/mol; a = 5.739 Å, c = 17.805 Å
   Sr: 9 O at 2.49–2.92 Å
   Li: 3 O at 1.90 Å
   La: 6 O at 2.47 Å
   Ta: 6 O at 1.91–2.10 Å
   O: 0 to 1 Li at 1.90 Å, 1 Ta at 1.91–2.10 Å, 1 La at 2.47 Å, 3 Sr at 2.49–2.92 Å
2) Immm, 167.6 Å³ per formula unit, relative energy 185.2 kJ/mol; a = 5.915 Å, b = 6.279 Å, c = 9.028 Å
   Sr: 8 O at 2.68–3.24 Å
   Li: 4 O at 2.22 Å
   La: 6 O at 2.32–2.48 Å
   Ta: 6 O at 2.00–2.03 Å
   O: 1 Ta at 2.00–2.03 Å, 0 to 1 Li at 2.22 Å, 1 La at 2.32–2.48 Å, 2 to 4 Sr at 2.68–3.24 Å
3) P1, 160.3 Å³ per formula unit, relative energy 52.2 kJ/mol; a = 5.629 Å, b = 5.808 Å, c = 6.414 Å, α = 64.3 °, β = 64.8 °, γ = 62.1 °
   Sr: 6 to 8 O at 2.45–3.32 Å
   Li: 3 O at 1.85–1.93 Å
   La: 6 O at 2.41–2.52 Å
   Ta: 6 O at 1.97–2.10 Å
   O: 0 to 1 Li at 1.85–1.93 Å, 1 Ta at 1.97–2.10 Å, 1 La at 2.41–2.52 Å, 2 to 3 Sr at 2.45–3.32 Å

Relaxed crystal structure (±0.03 eV/atom)

ZnLaCrTaO6
Space group Pc (No. 7), 20 atoms in the conventional cell
Cell: a = 5.365 Å, b = 5.659 Å, c = 9.770 Å, β = 122.33 °
La ×2 at 0.7754 0.2991 0.7507; neighbours 9 O at 2.33–3.06 Å
Ta ×2 at 0.5013 0.2235 0.0034; neighbours 6 O at 1.89–2.17 Å
Zn ×2 at 0.2593 0.6415 0.7495; neighbours 4 O at 1.93–2.19 Å
Cr ×2 at 0.0024 0.2419 0.4972; neighbours 6 O at 2.01–2.41 Å
O ×2 at 0.3676 0.7360 0.2752; neighbours 1 Ta at 1.96 Å, 1 Zn at 2.19 Å, 2 La at 2.33–3.06 Å, 1 Cr at 2.35 Å
O ×2 at 0.1560 0.0481 0.9471; neighbours 1 Ta at 1.91 Å, 1 Cr at 2.01 Å, 1 La at 2.38 Å
O ×2 at 0.7496 0.0398 0.5491; neighbours 1 Ta at 1.89 Å, 1 Cr at 2.04 Å, 1 La at 2.40 Å
O ×2 at 0.2460 0.5476 0.9409; neighbours 1 Zn at 1.98 Å, 1 Cr at 2.05 Å, 1 Ta at 2.17 Å, 2 La at 2.61–2.96 Å
O ×2 at 0.8583 0.5523 0.5628; neighbours 1 Zn at 2.00 Å, 1 Ta at 2.10 Å, 1 Cr at 2.15 Å, 2 La at 2.55–2.96 Å
O ×2 at 0.5841 0.2854 0.2240; neighbours 1 Zn at 1.93 Å, 1 Ta at 1.99 Å, 1 Cr at 2.41 Å, 1 La at 2.52 Å
Volume 125.3 Å³ per formula unit, formation energy −2.740 eV/atom